Relaxed crystal structures (computed, ±0.04 eV per atom)

CePO4
Space group P2_1/c (No. 14), 24 atoms in the conventional cell
Cell: a = 6.438 Å, b = 6.999 Å, c = 8.171 Å, β = 126.42 °
Ce ×4 at 0.8192 0.6584 0.2187; neighbours 10 O at 2.44–3.17 Å
P ×4 at 0.3089 0.6633 0.1959; neighbours 4 O at 1.53–1.55 Å
O ×4 at 0.5850 0.7145 0.3733; neighbours 1 P at 1.53 Å, 2 Ce at 2.44–2.51 Å
O ×4 at 0.3313 0.6065 0.0254; neighbours 1 P at 1.54 Å, 3 Ce at 2.46–3.17 Å
O ×4 at 0.1943 0.9938 0.7511; neighbours 1 P at 1.53 Å, 2 Ce at 2.45–2.51 Å
O ×4 at 0.1166 0.6678 0.6182; neighbours 1 P at 1.55 Å, 3 Ce at 2.55–2.77 Å
Volume 74.1 Å³ per formula unit, formation energy -20.39 eV per formula unit

CeRuPO
Space group P4/nmm (No. 129), 8 atoms in the conventional cell, origin choice 2
Cell: a = 4.009 Å, c = 8.091 Å
Ce ×2 at 0.7500 0.7500 0.8525; neighbours 4 O at 2.33 Å, 4 P at 3.30 Å, 4 Ru at 3.49 Å
P ×2 at 0.2500 0.2500 0.6447; neighbours 4 Ru at 2.32 Å, 4 Ce at 3.30 Å
Ru ×2 at 0.7500 0.2500 0.5000; neighbours 4 P at 2.32 Å, 4 Ru at 2.84 Å, 4 Ce at 3.49 Å
O ×2 at 0.2500 0.7500 0.0000; neighbours 4 Ce at 2.33 Å
Volume 65.0 Å³ per formula unit, formation energy -8.79 eV per formula unit

TlCeP4O12
Space group P2_1/c (No. 14), 72 atoms in the conventional cell
Cell: a = 10.461 Å, b = 9.090 Å, c = 12.932 Å, β = 125.41 °
Ce ×4 at 0.1843 0.2268 0.1845; neighbours 8 O at 2.40–2.49 Å
Tl ×4 at 0.2464 0.9345 0.4579; neighbours 4 O at 2.76–3.06 Å
P ×4 at 0.4781 0.9762 0.2271; neighbours 4 O at 1.48–1.60 Å
P ×4 at 0.1188 0.5991 0.2622; neighbours 4 O at 1.48–1.60 Å
P ×4 at 0.6963 0.9001 0.0207; neighbours 4 O at 1.48–1.60 Å
P ×4 at 0.1842 0.8258 0.1428; neighbours 4 O at 1.48–1.60 Å
O ×4 at 0.2306 0.7061 0.2499; neighbours 2 P at 1.60 Å
O ×4 at 0.0825 0.7552 0.0158; neighbours 1 P at 1.49 Å, 1 Ce at 2.48 Å, 1 Tl at 2.82 Å
O ×4 at 0.0099 0.1867 0.2517; neighbours 1 P at 1.48 Å, 1 Ce at 2.46 Å
O ×4 at 0.5656 0.5881 0.2147; neighbours 1 P at 1.49 Å, 1 Ce at 2.49 Å, 1 Tl at 3.06 Å
O ×4 at 0.6373 0.9111 0.3102; neighbours 1 P at 1.48 Å, 1 Ce at 2.48 Å, 1 Tl at 2.87 Å
O ×4 at 0.1991 0.3475 0.5140; neighbours 1 P at 1.48 Å, 1 Ce at 2.40 Å
O ×4 at 0.0739 0.4695 0.1772; neighbours 1 P at 1.49 Å, 1 Ce at 2.47 Å, 1 Tl at 2.76 Å
O ×4 at 0.2394 0.5540 0.4061; neighbours 2 P at 1.58–1.60 Å
O ×4 at 0.1344 0.9623 0.1729; neighbours 1 P at 1.48 Å, 1 Ce at 2.45 Å
O ×4 at 0.3520 0.8460 0.1682; neighbours 2 P at 1.60 Å
O ×4 at 0.6589 0.7999 0.0901; neighbours 1 P at 1.48 Å, 1 Ce at 2.47 Å
O ×4 at 0.5378 0.5411 0.3948; neighbours 2 P at 1.60 Å
Volume 250.6 Å³ per formula unit, formation energy -47.53 eV per formula unit

Zn2CePO2
Space group P4/mmm (No. 123), 6 atoms in the conventional cell
Cell: a = 3.238 Å, c = 8.609 Å
Ce ×1 at 0.5000 0.5000 0.5000; neighbours 8 O at 2.58 Å
Zn ×2 at 0.0000 0.0000 0.1423; neighbours 1 O at 1.88 Å, 1 Zn at 2.45 Å, 4 P at 2.60 Å
P ×1 at 0.5000 0.5000 0.0000; neighbours 8 Zn at 2.60 Å
O ×2 at 0.0000 0.0000 0.6390; neighbours 1 Zn at 1.88 Å, 4 Ce at 2.58 Å
Volume 90.2 Å³ per formula unit, formation energy -9.62 eV per formula unit

CePaO4
Space group P4/mmm (No. 123), 6 atoms in the conventional cell
Cell: a = 3.828 Å, c = 5.548 Å
Ce ×1 at 0.0000 0.0000 0.0000; neighbours 8 O at 2.43 Å
Pa ×1 at 0.5000 0.5000 0.5000; neighbours 8 O at 2.30 Å
O ×4 at 0.5000 0.0000 0.7305; neighbours 2 Pa at 2.30 Å, 2 Ce at 2.43 Å
Volume 81.3 Å³ per formula unit, formation energy -24.18 eV per formula unit

Pb3Ce5O
Space group I4/mcm (No. 140), 36 atoms in the conventional cell
Cell: a = 8.558 Å, c = 14.316 Å
Ce ×16 at 0.3470 0.1530 0.3497; neighbours 1 O at 2.34 Å, 5 Pb at 3.26–3.55 Å, 6 Ce at 3.70–3.89 Å
Ce ×4 at 0.5000 0.5000 0.5000; neighbours 6 Pb at 3.28–3.58 Å, 8 Ce at 3.89 Å
Pb ×8 at 0.8552 0.3552 0.0000; neighbours 8 Ce at 3.26–3.34 Å, 1 Pb at 3.50 Å
Pb ×4 at 0.0000 0.0000 0.2500; neighbours 10 Ce at 3.55–3.58 Å
O ×4 at 0.5000 0.0000 0.2500; neighbours 4 Ce at 2.34 Å
Volume 262.1 Å³ per formula unit, formation energy -12.03 eV per formula unit


Relaxed crystal structures (±0.03 eV/atom)

CePr2O6
Space group I4/mmm (No. 139), 18 atoms in the conventional cell
Cell: a = 3.795 Å, c = 16.094 Å
Ce ×2 at 0.0000 0.0000 0.0000; neighbours 8 O at 2.33 Å
Pr ×4 at 0.5000 0.5000 0.8331; neighbours 8 O at 2.32 Å
O ×8 at 0.0000 0.5000 0.9161; neighbours 2 Pr at 2.32 Å, 2 Ce at 2.33 Å
O ×4 at 0.5000 0.0000 0.7500; neighbours 4 Pr at 2.32 Å
Volume 115.9 Å³ per formula unit, formation energy -3.468 eV/atom

---

CePrO4
Space group P4/mmm (No. 123), 6 atoms in the conventional cell
Cell: a = 3.799 Å, c = 5.372 Å
Ce ×1 at 0.5000 0.5000 0.0000; neighbours 8 O at 2.33 Å
Pr ×1 at 0.0000 0.0000 0.5000; neighbours 8 O at 2.32 Å
O ×4 at 0.0000 0.5000 0.7490; neighbours 2 Pr at 2.32 Å, 2 Ce at 2.33 Å
Volume 77.5 Å³ per formula unit, formation energy -3.555 eV/atom

---

Ce3PrO8
Space group I4/mmm (No. 139), 24 atoms in the conventional cell
Cell: a = 5.381 Å, c = 10.764 Å
Ce ×4 at 0.5000 0.0000 0.2500; neighbours 8 O at 2.33 Å
Ce ×2 at 0.5000 0.5000 0.0000; neighbours 8 O at 2.33 Å
Pr ×2 at 0.0000 0.0000 0.0000; neighbours 8 O at 2.32 Å
O ×16 at 0.7494 0.7494 0.3753; neighbours 1 Pr at 2.32 Å, 3 Ce at 2.33 Å
Volume 155.8 Å³ per formula unit, formation energy -3.682 eV/atom